## Relaxed crystal structures (calculated, ±3 kJ/mol per atom)

BaSrYBiO6
Space group F-43m (No. 216), 40 atoms in the conventional cell
Cell: a = 8.491 Å
Ba ×4 at 0.7500 0.7500 0.7500; neighbours 12 O at 3.00 Å
Sr ×4 at 0.7500 0.7500 0.2500; neighbours 12 O at 3.00 Å
Y ×4 at 0.5000 0.0000 0.5000; neighbours 6 O at 2.19 Å
Bi ×4 at 0.5000 0.0000 0.0000; neighbours 6 O at 2.06 Å
O ×24 at 0.2425 0.0000 0.5000; neighbours 1 Bi at 2.06 Å, 1 Y at 2.19 Å, 2 Ba at 3.00 Å, 2 Sr at 3.00 Å
Volume 153.1 Å³ per formula unit, formation energy -2593 kJ/mol

BaSrYBiO6
Space group P222 (No. 16), 40 atoms in the conventional cell
Cell: a = 8.428 Å, b = 8.461 Å, c = 8.483 Å
Ba ×1 at 0.5000 0.0000 0.5000; neighbours 12 O at 2.87–3.16 Å
Ba ×1 at 0.0000 0.5000 0.0000; neighbours 12 O at 2.92–3.09 Å
Ba ×1 at 0.5000 0.5000 0.0000; neighbours 12 O at 2.70–3.34 Å
Ba ×1 at 0.5000 0.5000 0.5000; neighbours 12 O at 2.74–3.44 Å
Sr ×1 at 0.0000 0.5000 0.5000; neighbours 12 O at 2.54–3.28 Å
Sr ×1 at 0.0000 0.0000 0.0000; neighbours 8 O at 2.64–2.87 Å
Sr ×1 at 0.5000 0.0000 0.0000; neighbours 8 O at 2.56–3.10 Å
Sr ×1 at 0.0000 0.0000 0.5000; neighbours 12 O at 2.60–3.24 Å
Y ×4 at 0.7519 0.2484 0.7498; neighbours 6 O at 2.20–2.25 Å
Bi ×4 at 0.2470 0.7522 0.2505; neighbours 6 O at 2.07–2.09 Å
O ×4 at 0.7184 0.2604 0.4922; neighbours 1 Bi at 2.07 Å, 1 Y at 2.21 Å, 2 Ba at 2.74–2.87 Å, 2 Sr at 3.12–3.24 Å
O ×4 at 0.4902 0.2094 0.7827; neighbours 1 Bi at 2.09 Å, 1 Y at 2.25 Å, 1 Sr at 2.56 Å, 3 Ba at 2.98–3.44 Å
O ×4 at 0.7959 0.9924 0.7294; neighbours 1 Bi at 2.07 Å, 1 Y at 2.20 Å, 2 Sr at 2.60–2.87 Å, 1 Ba at 3.16 Å
O ×4 at 0.7873 0.2282 0.0083; neighbours 1 Bi at 2.08 Å, 1 Y at 2.22 Å, 2 Sr at 2.64–3.10 Å, 2 Ba at 2.92–3.34 Å
O ×4 at 0.0077 0.2907 0.7153; neighbours 1 Bi at 2.07 Å, 1 Y at 2.20 Å, 2 Sr at 2.54–3.06 Å, 1 Ba at 3.00 Å
O ×4 at 0.7186 0.5089 0.7673; neighbours 1 Bi at 2.08 Å, 1 Y at 2.23 Å, 3 Ba at 2.70–3.09 Å, 1 Sr at 3.28 Å
Volume 151.2 Å³ per formula unit, formation energy -2625 kJ/mol

Ba2BiTaO6
Space group C2/m (No. 12), 20 atoms in the conventional cell
Cell: a = 10.404 Å, b = 6.009 Å, c = 6.083 Å, β = 125.33 °
Ba ×4 at 0.2489 0.0000 0.2444; neighbours 12 O at 2.68–3.41 Å
Ta ×2 at 0.5000 0.0000 0.0000; neighbours 6 O at 1.99 Å
Bi ×2 at 0.5000 0.5000 0.5000; neighbours 6 O at 2.33 Å
O ×8 at 0.4645 0.7671 0.1923; neighbours 1 Ta at 1.99 Å, 1 Bi at 2.33 Å, 4 Ba at 2.78–3.28 Å
O ×4 at 0.7706 0.5000 0.7054; neighbours 1 Ta at 1.99 Å, 1 Bi at 2.33 Å, 4 Ba at 2.68–3.41 Å
Volume 155.1 Å³ per formula unit, formation energy -2677 kJ/mol

Ba2TbBiO6
Space group Fm-3m (No. 225), 40 atoms in the conventional cell
Cell: a = 8.586 Å
Ba ×8 at 0.2500 0.7500 0.7500; neighbours 12 O at 3.04 Å
Tb ×4 at 0.5000 0.0000 0.0000; neighbours 6 O at 2.22 Å
Bi ×4 at 0.5000 0.5000 0.0000; neighbours 6 O at 2.07 Å
O ×24 at 0.2414 0.5000 0.5000; neighbours 1 Bi at 2.07 Å, 1 Tb at 2.22 Å, 4 Ba at 3.04 Å
Volume 158.2 Å³ per formula unit, formation energy -2607 kJ/mol